Crystal structures (calculated, ±1.2 kcal/mol per atom)

CdPtC6N6
Space group Fm-3m (No. 225), 56 atoms in the conventional cell
Cell: a = 10.957 Å
Cd ×4 at 0.5000 0.0000 0.5000; neighbours 6 N at 2.32 Å
Pt ×4 at 0.0000 0.5000 0.0000; neighbours 6 C at 2.01 Å
C ×24 at 0.8169 0.5000 0.0000; neighbours 1 N at 1.15 Å, 1 Pt at 2.01 Å
N ×24 at 0.7115 0.5000 0.0000; neighbours 1 C at 1.15 Å, 1 Cd at 2.32 Å
Volume 328.9 Å³ per formula unit, formation energy 113 kcal/mol

MgSc2Cr2O8
Space group C2 (No. 5), 26 atoms in the conventional cell
Cell: a = 9.026 Å, b = 6.606 Å, c = 6.219 Å, β = 127.10 °
Mg ×2 at 0.0000 0.7543 0.5000; neighbours 6 O at 1.92–2.33 Å
Sc ×4 at 0.7063 0.4888 0.0470; neighbours 7 O at 2.11–2.34 Å
Cr ×4 at 0.2234 0.5227 0.3669; neighbours 4 O at 1.71–1.84 Å
O ×4 at 0.4179 0.4644 0.7145; neighbours 1 Cr at 1.82 Å, 2 Sc at 2.14–2.34 Å, 1 Mg at 2.33 Å
O ×4 at 0.2709 0.6907 0.1998; neighbours 1 Cr at 1.74 Å, 2 Sc at 2.11–2.14 Å
O ×4 at 0.7455 0.8043 0.2040; neighbours 1 Cr at 1.84 Å, 1 Mg at 1.92 Å, 2 Sc at 2.22–2.24 Å
O ×4 at 0.0094 0.5270 0.2980; neighbours 1 Cr at 1.71 Å, 1 Mg at 1.99 Å, 1 Sc at 2.20 Å
Volume 147.9 Å³ per formula unit, formation energy -820 kcal/mol

NaSn2O4
Space group Fd-3m (No. 227), 56 atoms in the conventional cell, origin choice 2
Cell: a = 9.272 Å
Na ×8 at 0.1250 0.1250 0.1250; neighbours 4 O at 2.31 Å
Sn ×16 at 0.7500 0.5000 0.7500; neighbours 6 O at 2.16 Å
O ×32 at 0.2691 0.2691 0.2691; neighbours 3 Sn at 2.16 Å, 1 Na at 2.31 Å
Volume 99.6 Å³ per formula unit, formation energy -280 kcal/mol

K2PdO2
Space group Immm (No. 71), 10 atoms in the conventional cell
Cell: a = 3.111 Å, b = 6.036 Å, c = 8.430 Å
K ×4 at 0.0000 0.0000 0.8247; neighbours 6 O at 2.72–3.05 Å
Pd ×2 at 0.0000 0.5000 0.0000; neighbours 4 O at 2.05 Å
O ×4 at 0.5000 0.7218 0.0000; neighbours 2 Pd at 2.05 Å, 6 K at 2.72–3.05 Å
Volume 79.1 Å³ per formula unit, formation energy -140 kcal/mol

Ho11Ni60C6
Space group Im-3m (No. 229), 154 atoms in the conventional cell
Cell: a = 12.399 Å
Ho ×16 at 0.1685 0.1685 0.8315; neighbours 15 Ni at 2.81–2.97 Å, 4 Ho at 3.50–4.18 Å
Ho ×6 at 0.0000 0.0000 0.5000; neighbours 2 C at 2.57 Å, 20 Ni at 2.91–3.26 Å
Ni ×48 at 0.0929 0.3260 0.6740; neighbours 9 Ni at 2.30–2.62 Å, 3 Ho at 2.92–3.26 Å
Ni ×48 at 0.8183 0.6485 0.5000; neighbours 1 C at 1.87 Å, 9 Ni at 2.44–2.98 Å, 3 Ho at 2.81–2.91 Å
Ni ×12 at 0.5000 0.5000 0.3562; neighbours 1 C at 1.85 Å, 8 Ni at 2.52–2.84 Å, 4 Ho at 2.97 Å
Ni ×12 at 0.5000 0.0000 0.7500; neighbours 12 Ni at 2.58–2.62 Å, 2 Ho at 3.10 Å
C ×12 at 0.5000 0.5000 0.2070; neighbours 5 Ni at 1.85–1.87 Å, 1 Ho at 2.57 Å
Volume 953.0 Å³ per formula unit, formation energy -474 kcal/mol

NdBi2IO4
Space group P4/mmm (No. 123), 8 atoms in the conventional cell
Cell: a = 3.941 Å, c = 9.537 Å
Nd ×1 at 0.0000 0.0000 0.0000; neighbours 8 O at 2.44 Å
Bi ×2 at 0.5000 0.5000 0.2628; neighbours 4 O at 2.24 Å, 4 I at 3.59 Å
I ×1 at 0.0000 0.0000 0.5000; neighbours 8 Bi at 3.59 Å
O ×4 at 0.0000 0.5000 0.1507; neighbours 2 Bi at 2.24 Å, 2 Nd at 2.44 Å
Volume 148.1 Å³ per formula unit, formation energy -372 kcal/mol


Crystal structures (±0.05 eV/atom)

Hf2MoIn
Space group P4/mmm (No. 123), 4 atoms in the conventional cell
Cell: a = 4.616 Å, c = 3.637 Å
Hf ×2 at 0.5000 0.0000 0.0000; neighbours 4 Mo at 2.94 Å, 4 In at 2.94 Å, 6 Hf at 3.26–3.64 Å
In ×1 at 0.0000 0.0000 0.5000; neighbours 8 Hf at 2.94 Å, 4 Mo at 3.26 Å
Mo ×1 at 0.5000 0.5000 0.5000; neighbours 8 Hf at 2.94 Å, 4 In at 3.26 Å, 2 Mo at 3.64 Å
Volume 77.5 Å³ per formula unit, formation energy -0.191 eV/atom

K2AgCeBr6
Space group Fm-3m (No. 225), 40 atoms in the conventional cell
Cell: a = 11.268 Å
K ×8 at 0.2500 0.7500 0.2500; neighbours 12 Br at 3.98 Å
Ce ×4 at 0.5000 0.0000 0.0000; neighbours 6 Br at 2.85 Å
Ag ×4 at 0.5000 0.0000 0.5000; neighbours 6 Br at 2.78 Å
Br ×24 at 0.2468 0.0000 0.0000; neighbours 1 Ag at 2.78 Å, 1 Ce at 2.85 Å, 4 K at 3.98 Å
Volume 357.6 Å³ per formula unit, formation energy -1.701 eV/atom

Mg7Si
Space group P-6m2 (No. 187), 8 atoms in the conventional cell
Cell: a = 6.205 Å, c = 5.043 Å
Mg ×3 at 0.8341 0.6681 0.5000; neighbours 10 Mg at 3.09–3.12 Å, 2 Si at 3.10 Å
Mg ×3 at 0.4972 0.5028 0.0000; neighbours 10 Mg at 3.05–3.15 Å, 2 Si at 3.08 Å
Mg ×1 at 0.0000 0.0000 0.0000; neighbours 12 Mg at 3.09 Å
Si ×1 at 0.3333 0.6667 0.5000; neighbours 12 Mg at 3.08–3.10 Å
Volume 168.1 Å³ per formula unit, formation energy 0.048 eV/atom